Crystal structure (calculated, ±5 kJ/mol per atom)

### Mg5Si6
Space group P1 (No. 1), 22 atoms in the conventional cell
Cell: a = 3.845 Å, b = 7.136 Å, c = 15.055 Å, α = 101.70 °, β = 95.70 °, γ = 91.66 °
Mg ×1 at 0.7662 0.1420 0.5014
Mg ×1 at 0.4818 0.9625 0.9793
Mg ×1 at 0.0363 0.8502 0.1294
Mg ×1 at 0.9161 0.0810 0.8290
Mg ×1 at 0.3370 0.0173 0.6541
Mg ×1 at 0.6491 0.9574 0.3059
Mg ×1 at 0.0109 0.3191 0.0561
Mg ×1 at 0.9517 0.6159 0.9105
Mg ×1 at 0.2920 0.4895 0.5523
Mg ×1 at 0.7417 0.5350 0.3721
Si ×1 at 0.2141 0.2357 0.3862
Si ×1 at 0.7935 0.7688 0.5479
Si ×1 at 0.4612 0.3170 0.9262
Si ×1 at 0.4978 0.6027 0.0441
Si ×1 at 0.2597 0.8460 0.4564
Si ×1 at 0.8433 0.3364 0.6787
Si ×1 at 0.3965 0.7679 0.7958
Si ×1 at 0.6240 0.1449 0.1592
Si ×1 at 0.1746 0.3146 0.2376
Si ×1 at 0.8512 0.6901 0.6944
Si ×1 at 0.3865 0.3990 0.7801
Si ×1 at 0.4152 0.6072 0.2050
Volume 201.0 Å³ per formula unit, formation energy 108 kJ/mol